# Relaxed crystal structures (calculated, from a machine-learned potential, ±0.04 eV per atom)

CsVUO6
Space group P2_1/c (No. 14), 36 atoms in the conventional cell
Cell: a = 7.280 Å, b = 8.397 Å, c = 10.454 Å, β = 106.20 °
Cs ×4 at 0.4580 0.2694 0.6374
U ×4 at 0.0146 0.4784 0.8193
V ×4 at 0.8942 0.1489 0.9440
O ×4 at 0.2677 0.4347 0.8787
O ×4 at 0.2373 0.0237 0.7430
O ×4 at 0.9691 0.3450 0.0059
O ×4 at 0.6692 0.1340 0.9320
O ×4 at 0.0401 0.4395 0.6074
O ×4 at 0.9183 0.2097 0.7824
Volume 153.4 Å³ per formula unit, formation energy -26.10 eV per formula unit

Cs4V2U2O13
Space group Pmmn (No. 59), 42 atoms in the conventional cell, origin choice 2
Cell: a = 8.417 Å, b = 13.558 Å, c = 7.044 Å
Cs ×4 at 0.2500 0.5512 0.5073
Cs ×2 at 0.7500 0.2500 0.8798
Cs ×2 at 0.2500 0.2500 0.7871
U ×4 at 0.0000 0.5000 0.0000
V ×4 at 0.0414 0.2500 0.2962
O ×8 at 0.9910 0.3527 0.1679
O ×4 at 0.7500 0.0137 0.9529
O ×4 at 0.5571 0.2500 0.4972
O ×8 at 0.0340 0.4307 0.7771
O ×2 at 0.2500 0.2500 0.3526
Volume 401.9 Å³ per formula unit, formation energy -59.06 eV per formula unit

Cs2V4O9
Space group P4_2/m (No. 84), 30 atoms in the conventional cell
Cell: a = 5.718 Å, c = 14.947 Å
Cs ×4 at 0.7268 0.7464 0.5000
V ×8 at 0.2899 0.1429 0.7985
O ×8 at 0.7675 0.7816 0.9012
O ×8 at 0.1862 0.3779 0.2855
O ×2 at 0.0000 0.0000 0.7500
Volume 244.4 Å³ per formula unit, formation energy -37.97 eV per formula unit

CsVO3
Space group Pbcm (No. 57), 20 atoms in the conventional cell
Cell: a = 5.354 Å, b = 12.097 Å, c = 5.785 Å
Cs ×4 at 0.0811 0.4016 0.2500
V ×4 at 0.5496 0.1712 0.2500
O ×4 at 0.8550 0.1541 0.2500
O ×4 at 0.4133 0.0499 0.2500
O ×4 at 0.4514 0.2500 0.5000
Volume 93.7 Å³ per formula unit, formation energy -12.37 eV per formula unit

CsV2O5
Space group P2_1/c (No. 14), 32 atoms in the conventional cell
Cell: a = 6.908 Å, b = 9.869 Å, c = 7.756 Å, β = 90.85 °
Cs ×4 at 0.1176 0.8739 0.2200
V ×4 at 0.6211 0.0238 0.3383
V ×4 at 0.6229 0.7948 0.9867
O ×4 at 0.6169 0.8727 0.1854
O ×4 at 0.8375 0.8219 0.9089
O ×4 at 0.1636 0.9238 0.6143
O ×4 at 0.4437 0.8634 0.8598
O ×4 at 0.5719 0.8860 0.5217
Volume 132.2 Å³ per formula unit, formation energy -19.99 eV per formula unit

CsW2O6
Space group Fd-3m (No. 227), 72 atoms in the conventional cell, origin choice 2
Cell: a = 10.285 Å
Cs ×8 at 0.3750 0.3750 0.3750
W ×16 at 0.5000 0.7500 0.2500
O ×48 at 0.1250 0.9395 0.1250
Volume 136.0 Å³ per formula unit, formation energy -20.34 eV per formula unit
Same arrangement of atoms: CsOs2O6, CsCu2F6, RbW2O6

* * *

# Solid-state reactions, energies at 0 K

Cs2O + MgS = Cs2S + MgO
Formation energies (kJ/mol): Cs2O -339; MgS -337; Cs2S -361; MgO -604.
ΔE = 1×(-361) + 1×(-604) − 1×(-339) − 1×(-337) = -289 ± 11 kJ/mol

Mg3N2 + 3 CaI2 = 3 MgI2 + Ca3N2
Formation energies (kJ/mol): Mg3N2 -437.5; CaI2 -537.3; MgI2 -367.5; Ca3N2 -406.8.
ΔE = 3×(-367.5) + 1×(-406.8) − 1×(-437.5) − 3×(-537.3) ≈ 540 ± 50 kJ/mol

3 SrF2 + 2 GaCl3 = 3 SrCl2 + 2 GaF3
Formation energies (kJ/mol): SrF2 -1231.87; GaCl3 -522.07; SrCl2 -837.44; GaF3 -1135.12.
ΔE = 3×(-837.44) + 2×(-1135.12) − 3×(-1231.87) − 2×(-522.07) ≈ -43 ± 12 kJ/mol

* * *

# Mixtures of solids and their lowest-energy products at 0 K

Cs2O + Ag2O → 2 CsAgO   -146 ± 10 kJ/mol
4 Bi2O3 + 4 Mo → 6 Bi + 3 MoO2 + Bi2MoO6   -893 ± 50 kJ/mol
ThBr4 + 15 Be → 2 BeBr2 + Be13Th   -7 ± 40 kJ/mol
Al2Se3 + Ce2Se3: no products of lower energy found
ErCl3 + MoCl4: no products of lower energy found
ErN + LaN: no products of lower energy found
MnI2 + NbI5: no products of lower energy found
2 TcCl4 + SnCl2 → SnCl4 + 2 TcCl3   -57 ± 9 kJ/mol
SiO2 + Cd: no products of lower energy found
3 CdO + 2 Lu → 3 Cd + Lu2O3   -1147 ± 15 kJ/mol

* * *

3 Cs2O + 2 Pr -> 6 Cs + Pr2O3   -186 ± 5 kcal/mol
CaS + Rb2S: no products of lower energy found
SnO2 + Ac2O3: no products of lower energy found
Sb2O5 + 2 Y2O3 -> Y3SbO7 + YSbO4   -71 ± 7 kcal/mol
Ce2O3 + Np2O5 -> 2 CeO2 + 2 NpO2   -84 ± 5 kcal/mol
9 TcCl4 + 6 U -> 5 Tc + 4 TcCl3 + 6 UCl4   -941 ± 18 kcal/mol
Ca3N2 + 2 Zn3N2 -> 3 CaZn2N2   -72 ± 12 kcal/mol
2 NH3 + 2 Ta -> 3 H2 + 2 TaN   -59 ± 19 kcal/mol

* * *

# CsO2 polymorphs (±1.9 kJ/mol)

A) Immm, 69.5 Å³ per formula unit, relative energy 0.0 kJ/mol
   Cs: 10 O at 3.02–3.15 Å
   O: 1 O at 1.34 Å, 5 Cs at 3.02–3.15 Å
B) Cmmm, 62.1 Å³ per formula unit, relative energy 6.8 kJ/mol
   Cs: 12 O at 3.17–3.28 Å
   O: 1 O at 1.34 Å, 6 Cs at 3.17–3.28 Å
C) I4/mmm, 69.7 Å³ per formula unit, relative energy 0.8 kJ/mol
   Cs: 10 O at 3.00–3.15 Å
   O: 1 O at 1.34 Å, 5 Cs at 3.00–3.15 Å

* * *

# Solid-state reactions, energies at 0 K

3 Cs2O + 2 GdBr3 -> 6 CsBr + Gd2O3   -1600 ± 30 kJ/mol
4 NaCl + ZrTe2 -> 2 Na2Te + ZrCl4   317 ± 30 kJ/mol
6 KCl + Ga2S3 -> 3 K2S + 2 GaCl3   907 ± 40 kJ/mol
LiI + KBr -> LiBr + KI   -14 ± 3 kJ/mol
Rb2Te + Cs2O -> Rb2O + Cs2Te   0 ± 17 kJ/mol
Mg3N2 + Nd2Te3 -> 3 MgTe + 2 NdN   37 ± 30 kJ/mol
2 ZnF2 + HfTe2 -> 2 ZnTe + HfF4   -344 ± 30 kJ/mol
3 CdS + La2Te3 -> 3 CdTe + La2S3   -163 ± 30 kJ/mol

* * *

# Isostructural CsEP4O12, E = La, Ce, Pr and Nd, P2_1 (No. 4) (±0.03 eV/atom)

{"compound": "CsLaP4O12", "a (Å)": "7.216", "b (Å)": "9.275", "c (Å)": "8.817", "β (°)": "99.2", "energy of formation (eV/atom)": "-2.789"}
{"compound": "CsCeP4O12", "a (Å)": "7.167", "b (Å)": "9.220", "c (Å)": "8.781", "β (°)": "99.4", "energy of formation (eV/atom)": "-2.785"}
{"compound": "CsPrP4O12", "a (Å)": "7.144", "b (Å)": "9.193", "c (Å)": "8.766", "β (°)": "99.5", "energy of formation (eV/atom)": "-2.776"}
{"compound": "CsNdP4O12", "a (Å)": "7.118", "b (Å)": "9.163", "c (Å)": "8.750", "β (°)": "99.6", "energy of formation (eV/atom)": "-2.778"}

* * *

# CsPO3 polymorphs (±3 kJ/mol)

a) Pnma, 95.6 Å³ per formula unit, relative energy 7.1 kJ/mol
   Cs: 8 O at 3.00–3.59 Å
   P: 4 O at 1.48–1.61 Å
   O: 1 P at 1.48 Å, 3 Cs at 3.00–3.17 Å
   O: 2 P at 1.61 Å, 2 Cs at 3.59 Å
b) P2_1/c, 90.4 Å³ per formula unit, relative energy 0.0 kJ/mol
   Cs: 12 O at 3.03–4.04 Å
   P: 4 O at 1.48–1.61 Å
   O: 1 P at 1.48 Å, 4 Cs at 3.03–3.85 Å
   O: 2 P at 1.61 Å, 4 Cs at 3.36–4.04 Å
   O: 1 P at 1.48 Å, 4 Cs at 3.04–3.91 Å

* * *

# Relaxed crystal structures (±0.9 kcal/mol per atom)

Cs2SrP2O7
Space group C2/c (No. 15), 48 atoms in the conventional cell
Cell: a = 10.496 Å, b = 6.025 Å, c = 13.427 Å, β = 106.50 °
Cs ×8 at 0.8547 0.2248 0.8321
Sr ×4 at 0.2500 0.2500 0.0000
P ×8 at 0.5341 0.2307 0.8673
O ×4 at 0.5000 0.3301 0.7500
O ×8 at 0.6049 0.0107 0.8687
O ×8 at 0.6200 0.4125 0.9297
O ×8 at 0.4000 0.7929 0.3884
Volume 203.5 Å³ per formula unit, formation energy -789 kcal/mol

---

CsTaP2O8
Space group C2/m (No. 12), 24 atoms in the conventional cell
Cell: a = 8.653 Å, b = 5.223 Å, c = 8.723 Å, β = 93.71 °
Cs ×2 at 0.0000 0.0000 0.0000
Ta ×2 at 0.5000 0.5000 0.5000
P ×4 at 0.6418 0.0000 0.3053
O ×4 at 0.7862 0.0000 0.4208
O ×8 at 0.4546 0.2367 0.6512
O ×4 at 0.3218 0.0000 0.8571
Volume 196.7 Å³ per formula unit, formation energy -763 kcal/mol

---

Cs2PTeO10
Space group P1 (No. 1), 56 atoms in the conventional cell
Cell: a = 7.174 Å, b = 8.548 Å, c = 17.172 Å, α = 88.57 °, β = 88.33 °, γ = 79.03 °
Cs ×1 at 0.7598 0.0346 0.8120
Cs ×1 at 0.2614 0.5360 0.6831
Cs ×1 at 0.1943 0.9526 0.1759
Cs ×1 at 0.7154 0.4453 0.3137
Cs ×1 at 0.7547 0.2719 0.0558
Cs ×1 at 0.2306 0.7865 0.4653
Cs ×1 at 0.2394 0.7613 0.9373
Cs ×1 at 0.7549 0.2638 0.5504
Te ×1 at 0.3498 0.0464 0.6534
Te ×1 at 0.8378 0.5423 0.8469
Te ×1 at 0.6707 0.9491 0.3357
Te ×1 at 0.2307 0.4211 0.1406
P ×1 at 0.2143 0.1892 0.9322
P ×1 at 0.7301 0.7002 0.5523
P ×1 at 0.7342 0.8087 0.0504
P ×1 at 0.2574 0.3118 0.4456
O ×1 at 0.2993 0.2919 0.5397
O ×1 at 0.7887 0.7834 0.9570
O ×1 at 0.6807 0.7207 0.4592
O ×1 at 0.1874 0.2035 0.0278
O ×1 at 0.1837 0.3775 0.9042
O ×1 at 0.6899 0.8855 0.5818
O ×1 at 0.7535 0.6443 0.0913
O ×1 at 0.3527 0.1371 0.4103
O ×1 at 0.1880 0.1816 0.5765
O ×1 at 0.6763 0.6752 0.9246
O ×1 at 0.8097 0.8104 0.4181
O ×1 at 0.3418 0.2687 0.0600
O ×1 at 0.1540 0.0731 0.7359
O ×1 at 0.6333 0.5641 0.7728
O ×1 at 0.8510 0.8498 0.2562
O ×1 at 0.1075 0.5673 0.3022
O ×1 at 0.4132 0.8667 0.7240
O ×1 at 0.9001 0.3664 0.7767
O ×1 at 0.6701 0.0927 0.2454
O ×1 at 0.2176 0.6574 0.2970
O ×1 at 0.4961 0.9581 0.5601
O ×1 at 0.9980 0.4563 0.9359
O ×1 at 0.5613 0.1186 0.4094
O ×1 at 0.1637 0.6127 0.0942
O ×1 at 0.1659 0.9073 0.6400
O ×1 at 0.6667 0.3930 0.8708
O ×1 at 0.8966 0.0439 0.3355
O ×1 at 0.4441 0.3987 0.1946
O ×1 at 0.9343 0.6461 0.5653
O ×1 at 0.4109 0.1224 0.9088
O ×1 at 0.0542 0.3220 0.4310
O ×1 at 0.5205 0.8562 0.0599
O ×1 at 0.9786 0.6806 0.8088
O ×1 at 0.4965 0.1821 0.6821
O ×1 at 0.0423 0.3303 0.1812
O ×1 at 0.4744 0.8516 0.3216
O ×1 at 0.0478 0.1177 0.9166
O ×1 at 0.5801 0.6136 0.5796
O ×1 at 0.8620 0.9176 0.0695
O ×1 at 0.3721 0.4331 0.4240
Volume 258.3 Å³ per formula unit, formation energy -353 kcal/mol

---

CsTh2P3O12
Space group C2/c (No. 15), 72 atoms in the conventional cell
Cell: a = 17.864 Å, b = 6.951 Å, c = 8.112 Å, β = 103.11 °
Cs ×4 at 0.0000 0.4104 0.2500
Th ×8 at 0.1550 0.0932 0.0314
P ×8 at 0.3076 0.0913 0.3212
P ×4 at 0.5000 0.4090 0.2500
O ×8 at 0.0722 0.0293 0.2436
O ×8 at 0.4728 0.2918 0.0882
O ×8 at 0.2230 0.0527 0.3305
O ×8 at 0.3532 0.9058 0.3540
O ×8 at 0.2958 0.1534 0.1324
O ×8 at 0.3446 0.2554 0.4336
Volume 245.3 Å³ per formula unit, formation energy -1347 kcal/mol

* * *

# Isostructural CsAP4O12, A = Pr, Nd, Sm, Eu, Gd and Er, P2_1/c (No. 14) (±0.7 kcal/mol per atom)

- CsPrP4O12: a 10.443 Å, b 9.043 Å, c 12.981 Å, β 124.2 °, A–O distance 2.39 Å, energy of formation -1157 kcal/mol
- CsNdP4O12: a 10.404 Å, b 9.010 Å, c 12.954 Å, β 124.1 °, A–O distance 2.37 Å, energy of formation -1158 kcal/mol
- CsSmP4O12: a 10.341 Å, b 8.955 Å, c 12.906 Å, β 124.0 °, A–O distance 2.35 Å, energy of formation -1158 kcal/mol
- CsEuP4O12: a 10.317 Å, b 8.934 Å, c 12.888 Å, β 123.9 °, A–O distance 2.34 Å, energy of formation -1137 kcal/mol
- CsGdP4O12: a 10.284 Å, b 8.905 Å, c 12.861 Å, β 123.9 °, A–O distance 2.32 Å, energy of formation -1159 kcal/mol
- CsErP4O12: a 10.175 Å, b 8.811 Å, c 12.770 Å, β 123.6 °, A–O distance 2.28 Å, energy of formation -1164 kcal/mol